Relaxed crystal structures (calculated, ±5 kJ/mol per atom)

SrH16O10
Space group P1 (No. 1), 54 atoms in the conventional cell
Cell: a = 6.232 Å, b = 6.494 Å, c = 11.082 Å, α = 88.68 °, β = 89.88 °, γ = 88.32 °
Sr ×1 at 0.0160 0.0049 0.7468
Sr ×1 at 0.9941 0.9997 0.2550
H ×1 at 0.4599 0.0597 0.6291
H ×1 at 0.3057 0.1244 0.5258
H ×1 at 0.6485 0.7650 0.6438
H ×1 at 0.7003 0.8926 0.5268
H ×1 at 0.2706 0.6026 0.6473
H ×1 at 0.1200 0.6844 0.5449
H ×1 at 0.9600 0.4358 0.6357
H ×1 at 0.6347 0.4362 0.6654
H ×1 at 0.8612 0.3122 0.5320
H ×1 at 0.3916 0.7314 0.1522
H ×1 at 0.4480 0.9624 0.1373
H ×1 at 0.6182 0.2741 0.1443
H ×1 at 0.6903 0.1401 0.0340
H ×1 at 0.0425 0.4431 0.1329
H ×1 at 0.2788 0.3757 0.1514
H ×1 at 0.7391 0.6198 0.1469
H ×1 at 0.8750 0.6985 0.0375
H ×1 at 0.6077 0.7496 0.3553
H ×1 at 0.5127 0.9761 0.3725
H ×1 at 0.3697 0.2427 0.3565
H ×1 at 0.6730 0.4202 0.3362
H ×1 at 0.0460 0.2682 0.4001
H ×1 at 0.0132 0.5438 0.3795
H ×1 at 0.2482 0.6145 0.3636
H ×1 at 0.5600 0.0340 0.8672
H ×1 at 0.6237 0.2641 0.8499
H ×1 at 0.3991 0.7245 0.8604
H ×1 at 0.3211 0.8619 0.9669
H ×1 at 0.9807 0.5675 0.8663
H ×1 at 0.7394 0.6215 0.8580
H ×1 at 0.2816 0.3800 0.8488
H ×1 at 0.1473 0.3104 0.9604
O ×1 at 0.5264 0.5401 0.6929
O ×1 at 0.5152 0.4993 0.1872
O ×1 at 0.5330 0.4938 0.3198
O ×1 at 0.5185 0.5022 0.8239
O ×1 at 0.3182 0.1220 0.6160
O ×1 at 0.7083 0.8949 0.6153
O ×1 at 0.1270 0.6627 0.6324
O ×1 at 0.8631 0.3226 0.6234
O ×1 at 0.3302 0.8680 0.1274
O ×1 at 0.6751 0.1360 0.1217
O ×1 at 0.1404 0.3239 0.1239
O ×1 at 0.8779 0.6819 0.1254
O ×1 at 0.6510 0.8886 0.3731
O ×1 at 0.3014 0.1158 0.3791
O ×1 at 0.8980 0.3185 0.3906
O ×1 at 0.1053 0.6682 0.3813
O ×1 at 0.6817 0.1251 0.8728
O ×1 at 0.3372 0.8627 0.8789
O ×1 at 0.8796 0.6839 0.8752
O ×1 at 0.1422 0.3223 0.8723
Volume 224.1 Å³ per formula unit, formation energy -3203 kJ/mol

CaNiIn4
Space group Cmcm (No. 63), 24 atoms in the conventional cell
Cell: a = 4.362 Å, b = 16.491 Å, c = 7.291 Å
Ca ×4 at 0.5000 0.8748 0.2500
In ×8 at 0.0000 0.8129 0.9510
In ×4 at 0.0000 0.5718 0.2500
In ×4 at 0.0000 0.0000 0.5000
Ni ×4 at 0.0000 0.7270 0.2500
Volume 131.1 Å³ per formula unit, formation energy -206 kJ/mol

K4Zr5O12
Space group P-3m1 (No. 164), 21 atoms in the conventional cell
Cell: a = 5.803 Å, c = 10.419 Å
K ×2 at 0.6667 0.3333 0.6120
K ×2 at 0.0000 0.0000 0.8212
Zr ×2 at 0.6667 0.3333 0.2834
Zr ×2 at 0.6667 0.3333 0.9760
Zr ×1 at 0.0000 0.0000 0.5000
O ×6 at 0.9805 0.4903 0.1226
O ×6 at 0.3296 0.1648 0.3784
Volume 303.9 Å³ per formula unit, formation energy -6550 kJ/mol

BaTm2Te4
Space group Pnma (No. 62), 28 atoms in the conventional cell
Cell: a = 13.531 Å, b = 4.398 Å, c = 15.977 Å
Ba ×4 at 0.7613 0.7500 0.3305
Tm ×4 at 0.5820 0.2500 0.0966
Tm ×4 at 0.4413 0.7500 0.3900
Te ×4 at 0.9726 0.2500 0.7157
Te ×4 at 0.8736 0.2500 0.4714
Te ×4 at 0.7957 0.2500 0.1595
Te ×4 at 0.9093 0.7500 0.9243
Volume 237.7 Å³ per formula unit, formation energy -1222 kJ/mol